# Relaxed crystal structures (computed, from a machine-learned potential, ±0.05 eV/atom)

Li2EuGeS4
Space group I-42m (No. 121), 16 atoms in the conventional cell
Cell: a = 6.502 Å, c = 7.660 Å
Li ×4 at 0.0000 0.5000 0.7500; neighbours 4 S at 2.44 Å
Eu ×2 at 0.0000 0.0000 0.5000; neighbours 8 S at 3.06–3.15 Å
Ge ×2 at 0.5000 0.5000 0.5000; neighbours 4 S at 2.21 Å
S ×8 at 0.1970 0.1970 0.8358; neighbours 1 Ge at 2.21 Å, 2 Li at 2.44 Å, 2 Eu at 3.06–3.15 Å
Volume 161.9 Å³ per formula unit, formation energy -1.464 eV/atom

MgEuGe
Space group Pnma (No. 62), 12 atoms in the conventional cell
Cell: a = 7.686 Å, b = 4.546 Å, c = 8.404 Å
Eu ×4 at 0.4837 0.7500 0.8164; neighbours 5 Ge at 3.19–3.27 Å, 6 Mg at 3.34–3.59 Å, 6 Eu at 3.84–4.55 Å
Mg ×4 at 0.1455 0.2500 0.9347; neighbours 4 Ge at 2.77–2.91 Å, 6 Eu at 3.34–3.59 Å, 2 Mg at 3.37 Å
Ge ×4 at 0.7777 0.2500 0.8894; neighbours 4 Mg at 2.77–2.91 Å, 5 Eu at 3.19–3.27 Å
Volume 73.4 Å³ per formula unit, formation energy -0.648 eV/atom

Mg5Eu3Ge5
Space group Pnma (No. 62), 52 atoms in the conventional cell
Cell: a = 14.445 Å, b = 4.492 Å, c = 18.359 Å
Eu ×4 at 0.9117 0.2500 0.1528; neighbours 7 Ge at 3.24–3.41 Å, 8 Mg at 3.63–3.81 Å, 5 Eu at 4.06–4.49 Å
Eu ×4 at 0.7093 0.2500 0.9876; neighbours 8 Ge at 3.26–3.81 Å, 8 Mg at 3.48–4.10 Å, 4 Eu at 3.90–4.49 Å
Eu ×4 at 0.6350 0.2500 0.1918; neighbours 6 Ge at 3.12–3.22 Å, 6 Mg at 3.30–3.35 Å, 5 Eu at 3.90–4.49 Å
Mg ×4 at 0.9469 0.2500 0.9561; neighbours 4 Ge at 2.71–2.75 Å, 4 Mg at 3.16 Å, 4 Eu at 3.48–3.65 Å
Mg ×4 at 0.6643 0.2500 0.3711; neighbours 4 Ge at 2.72–2.81 Å, 4 Mg at 3.17–3.21 Å, 4 Eu at 3.32–3.67 Å
Mg ×4 at 0.4760 0.2500 0.0615; neighbours 4 Ge at 2.67–2.77 Å, 4 Mg at 3.26 Å, 4 Eu at 3.32–3.63 Å
Mg ×4 at 0.5367 0.2500 0.8105; neighbours 4 Ge at 2.76–2.79 Å, 3 Mg at 2.94–3.26 Å, 5 Eu at 3.35–4.10 Å
Mg ×4 at 0.7349 0.2500 0.7743; neighbours 4 Ge at 2.74–2.82 Å, 3 Mg at 2.94–3.21 Å, 5 Eu at 3.30–3.93 Å
Ge ×4 at 0.6314 0.2500 0.5170; neighbours 1 Ge at 2.52 Å, 4 Mg at 2.71–2.75 Å, 4 Eu at 3.26–3.41 Å
Ge ×4 at 0.8506 0.2500 0.3269; neighbours 6 Mg at 2.74–2.81 Å, 3 Eu at 3.32–3.81 Å
Ge ×4 at 0.2451 0.2500 0.8792; neighbours 2 Ge at 2.52–2.57 Å, 1 Mg at 2.82 Å, 6 Eu at 3.12–3.38 Å
Ge ×4 at 0.9199 0.2500 0.8102; neighbours 5 Mg at 2.71–2.79 Å, 4 Eu at 3.22–3.38 Å
Ge ×4 at 0.4130 0.2500 0.9249; neighbours 1 Ge at 2.57 Å, 4 Mg at 2.67–2.77 Å, 4 Eu at 3.18–3.28 Å
Volume 297.8 Å³ per formula unit, formation energy -0.567 eV/atom

EuMn2Ge2
Space group I4/mmm (No. 139), 10 atoms in the conventional cell
Cell: a = 4.200 Å, c = 10.969 Å
Eu ×2 at 0.0000 0.0000 0.0000; neighbours 8 Ge at 3.24 Å, 8 Mn at 3.45 Å, 4 Eu at 4.20 Å
Mn ×4 at 0.5000 0.0000 0.7500; neighbours 4 Ge at 2.55 Å, 4 Mn at 2.97 Å, 4 Eu at 3.45 Å
Ge ×4 at 0.5000 0.5000 0.8821; neighbours 4 Mn at 2.55 Å, 1 Ge at 2.59 Å, 4 Eu at 3.24 Å
Volume 96.8 Å³ per formula unit, formation energy -0.474 eV/atom

NaEuGe4O12
Space group C2 (No. 5), 36 atoms in the conventional cell
Cell: a = 8.483 Å, b = 6.383 Å, c = 8.142 Å, β = 91.10 °
Na ×2 at 0.0000 0.1193 0.5000; neighbours 6 O at 2.17–2.58 Å
Eu ×2 at 0.0000 0.4404 0.0000; neighbours 10 O at 2.34–3.24 Å
Ge ×4 at 0.2057 0.7414 0.7337; neighbours 6 O at 1.81–1.94 Å
Ge ×4 at 0.1898 0.7578 0.3194; neighbours 4 O at 1.74–1.77 Å
O ×4 at 0.1818 0.4475 0.7630; neighbours 2 Ge at 1.77–1.90 Å, 1 Eu at 2.49 Å
O ×4 at 0.7943 0.5158 0.7811; neighbours 2 Ge at 1.75–1.94 Å, 1 Eu at 2.52 Å
O ×4 at 0.9188 0.2024 0.7972; neighbours 1 Ge at 1.89 Å, 1 Eu at 2.34 Å, 1 Na at 2.58 Å
O ×4 at 0.0062 0.8365 0.6886; neighbours 2 Ge at 1.74–1.83 Å, 1 Na at 2.37 Å
O ×4 at 0.2581 0.7253 0.5200; neighbours 2 Ge at 1.74–1.81 Å, 1 Na at 2.17 Å
O ×4 at 0.1480 0.7484 0.9573; neighbours 1 Ge at 1.89 Å, 2 Eu at 2.36–3.24 Å
Volume 220.4 Å³ per formula unit, formation energy -1.637 eV/atom

Na3Eu2Ge2Se6
Space group Cm (No. 8), 26 atoms in the conventional cell
Cell: a = 7.272 Å, b = 12.588 Å, c = 7.818 Å, β = 108.05 °
Na ×4 at 0.9954 0.6713 0.9920; neighbours 6 Se at 2.95–3.19 Å
Na ×2 at 0.5029 0.5000 0.9902; neighbours 6 Se at 2.97–3.25 Å
Eu ×4 at 0.9986 0.8337 0.4985; neighbours 6 Se at 3.03–3.15 Å
Ge ×2 at 0.0624 0.5000 0.6892; neighbours 1 Ge at 2.46 Å, 3 Se at 2.49 Å
Ge ×2 at 0.9540 0.5000 0.3585; neighbours 3 Se at 2.40 Å, 1 Ge at 2.46 Å
Se ×2 at 0.7439 0.5000 0.7458; neighbours 1 Ge at 2.49 Å, 3 Na at 2.97–3.09 Å, 2 Eu at 3.03 Å
Se ×2 at 0.2229 0.5000 0.2426; neighbours 1 Ge at 2.40 Å, 3 Na at 3.04–3.25 Å, 2 Eu at 3.15 Å
Se ×4 at 0.2515 0.3307 0.7486; neighbours 1 Ge at 2.50 Å, 3 Na at 2.95–3.05 Å, 2 Eu at 3.04 Å
Se ×4 at 0.7614 0.6546 0.2478; neighbours 1 Ge at 2.40 Å, 3 Na at 3.01–3.19 Å, 2 Eu at 3.13 Å
Volume 340.3 Å³ per formula unit, formation energy -1.266 eV/atom

Na2EuGeSe4
Space group I-42m (No. 121), 16 atoms in the conventional cell
Cell: a = 7.226 Å, c = 7.429 Å
Na ×4 at 0.0000 0.5000 0.5000; neighbours 8 Se at 2.94–3.54 Å
Eu ×2 at 0.5000 0.5000 0.5000; neighbours 8 Se at 3.08–3.43 Å
Ge ×2 at 0.5000 0.5000 0.0000; neighbours 4 Se at 2.37 Å
Se ×8 at 0.6912 0.6912 0.1797; neighbours 1 Ge at 2.37 Å, 4 Na at 2.94–3.54 Å, 2 Eu at 3.08–3.43 Å
Volume 194.0 Å³ per formula unit, formation energy -1.255 eV/atom

EuNiGe3
Space group I4mm (No. 107), 10 atoms in the conventional cell
Cell: a = 4.305 Å, c = 9.870 Å
Eu ×2 at 0.5000 0.5000 0.4994; neighbours 12 Ge at 3.15–3.30 Å, 5 Ni at 3.40–3.42 Å, 4 Eu at 4.31 Å
Ni ×2 at 0.5000 0.5000 0.1527; neighbours 5 Ge at 2.32–2.37 Å, 5 Eu at 3.40–3.42 Å
Ge ×4 at 0.0000 0.5000 0.2527; neighbours 2 Ni at 2.37 Å, 2 Ge at 2.70 Å, 4 Eu at 3.25–3.30 Å
Ge ×2 at 0.0000 0.0000 0.4171; neighbours 1 Ni at 2.32 Å, 4 Ge at 2.70 Å, 4 Eu at 3.15 Å
Volume 91.5 Å³ per formula unit, formation energy -0.549 eV/atom